Mixtures of solids and their lowest-energy products at 0 K (computed, from a machine-learned potential)

Ac2S3 + 3 Pm ⟶ 2 Ac + 3 PmS   -1.94 ± 0.7 eV
SrSe + OsSe2: no products of lower energy found
IrTe2 + 3 Ni ⟶ Ir + Ni3Te2   -0.35 ± 0.2 eV
3 TcS2 + 4 Sc ⟶ 3 Tc + 2 Sc2S3   -15.94 ± 0.4 eV
Al2Se3 + SnSe: no products of lower energy found
Lu2S3 + Pm2S3: no products of lower energy found
MgS + In: no products of lower energy found
6 AsI3 + 18 Hg ⟶ Hg2I2 + 2 Hg4As2I3 + 2 Hg4AsI5   -6.63 ± 0.8 eV
3 Tc2O7 + 14 Cr ⟶ 6 Tc + 7 Cr2O3   -49.29 ± 0.8 eV
3 ZnBr2 + 2 Gd ⟶ 3 Zn + 2 GdBr3   -6.84 ± 0.2 eV

---

ReSe2 + MgSe: no products of lower energy found
4 SnI2 + 5 Nb = Nb3I8 + 2 NbSn2   -50 ± 8 kcal/mol
MnBr2 + Eu = Mn + EuBr2   -76 ± 1.8 kcal/mol
ZrBr4 + ScBr3: no products of lower energy found
Sb2O5 + SiO2: no products of lower energy found
NdI3 + Cr: no products of lower energy found
2 Tc2O7 + 3 Pt = 3 PtO2 + 4 TcO2   -41 ± 10 kcal/mol
Ga2Te3 + PdTe2: no products of lower energy found

---

CeBr3 + BeBr2: no products of lower energy found
2 Au2O3 + 3 Pt ⟶ 4 Au + 3 PtO2   -4.51 ± 0.3 eV